# Crystal structures (calculated, ±0.05 eV per atom)

CuPb2O2F2
Space group I4/mmm (No. 139), 14 atoms in the conventional cell
Cell: a = 3.814 Å, c = 17.701 Å
Cu ×2 at 0.0000 0.0000 0.0000; neighbours 4 F at 1.91 Å
Pb ×4 at 0.0000 0.0000 0.3199; neighbours 4 O at 2.27 Å
O ×4 at 0.0000 0.5000 0.2500; neighbours 4 Pb at 2.27 Å
F ×4 at 0.0000 0.5000 0.0000; neighbours 2 Cu at 1.91 Å
Volume 128.8 Å³ per formula unit, formation energy -9.30 eV per formula unit

---

YbSb2Te4
Space group Fdd2 (No. 43), 56 atoms in the conventional cell
Cell: a = 13.301 Å, b = 14.119 Å, c = 9.895 Å
Yb ×8 at 0.2500 0.7500 0.7057; neighbours 6 Te at 3.06–3.17 Å
Sb ×16 at 0.6253 0.8716 0.8696; neighbours 4 Te at 2.87–3.32 Å
Te ×16 at 0.8414 0.6405 0.5808; neighbours 2 Sb at 2.90–2.92 Å, 1 Yb at 3.15 Å
Te ×16 at 0.3840 0.5743 0.6963; neighbours 2 Sb at 2.87–3.32 Å, 2 Yb at 3.06–3.17 Å
Volume 232.3 Å³ per formula unit, formation energy -3.49 eV per formula unit

---

Fe3O4F2
Space group C2 (No. 5), 36 atoms in the conventional cell
Cell: a = 8.882 Å, b = 6.402 Å, c = 7.077 Å, β = 112.64 °
Fe ×2 at 0.5000 0.8517 0.0000; neighbours 4 O at 1.88–2.03 Å, 2 F at 2.06 Å
Fe ×4 at 0.6686 0.3134 0.1542; neighbours 4 O at 1.88–1.97 Å, 2 F at 2.04–2.05 Å
Fe ×2 at 0.5000 0.8433 0.5000; neighbours 4 O at 1.86–1.88 Å, 2 F at 2.07 Å
Fe ×4 at 0.6489 0.3462 0.6745; neighbours 4 O at 1.83–1.97 Å, 2 F at 2.05–2.10 Å
O ×2 at 0.5000 0.1333 0.5000; neighbours 3 Fe at 1.86–1.97 Å
O ×4 at 0.5586 0.3292 0.8670; neighbours 3 Fe at 1.83–1.97 Å
O ×4 at 0.4033 0.8363 0.2163; neighbours 3 Fe at 1.86–2.03 Å
O ×2 at 0.5000 0.5490 0.5000; neighbours 3 Fe at 1.88–1.92 Å
O ×4 at 0.6737 0.0206 0.1678; neighbours 3 Fe at 1.88–1.90 Å
F ×4 at 0.1676 0.1312 0.1667; neighbours 3 Fe at 2.04–2.10 Å
F ×4 at 0.7411 0.8346 0.5322; neighbours 3 Fe at 2.05–2.07 Å
Volume 92.9 Å³ per formula unit, formation energy -16.07 eV per formula unit

---

InBr3
Space group C2/m (No. 12), 16 atoms in the conventional cell
Cell: a = 6.680 Å, b = 11.561 Å, c = 6.626 Å, β = 109.07 °
In ×4 at 0.0000 0.8336 0.0000; neighbours 6 Br at 2.66 Å
Br ×4 at 0.2694 0.5000 0.7525; neighbours 2 In at 2.67 Å
Br ×8 at 0.2525 0.6736 0.2438; neighbours 2 In at 2.66 Å
Volume 120.9 Å³ per formula unit, formation energy -3.95 eV per formula unit

---

ZrMnP
Space group Pnma (No. 62), 12 atoms in the conventional cell
Cell: a = 6.427 Å, b = 3.619 Å, c = 7.529 Å
Zr ×4 at 0.0326 0.7500 0.3257; neighbours 5 P at 2.66–2.73 Å, 6 Mn at 2.91–3.10 Å, 6 Zr at 3.21–3.62 Å
Mn ×4 at 0.8648 0.2500 0.0593; neighbours 4 P at 2.38–2.49 Å, 4 Mn at 2.66–3.62 Å, 6 Zr at 2.91–3.10 Å
P ×4 at 0.7656 0.7500 0.8713; neighbours 4 Mn at 2.38–2.49 Å, 5 Zr at 2.66–2.73 Å
Volume 43.8 Å³ per formula unit, formation energy -3.39 eV per formula unit

---

NaBa6Cu3Te14
Space group P6_3/mcm (No. 193), 48 atoms in the conventional cell
Cell: a = 14.067 Å, c = 8.986 Å
Ba ×12 at 0.7930 0.5493 0.7500; neighbours 9 Te at 3.47–3.62 Å, 1 Cu at 3.53 Å, 5 Ba at 4.52–5.04 Å
Na ×2 at 0.0000 0.0000 0.0000; neighbours 6 Te at 3.31 Å, 6 Cu at 3.53 Å
Cu ×6 at 0.0000 0.1935 0.7500; neighbours 4 Te at 2.59–2.69 Å, 2 Ba at 3.53 Å, 2 Na at 3.53 Å
Te ×6 at 0.0000 0.8270 0.7500; neighbours 2 Cu at 2.59 Å, 2 Te at 3.22 Å, 2 Na at 3.31 Å, 2 Ba at 3.52 Å
Te ×4 at 0.6667 0.3333 0.5000; neighbours 6 Ba at 3.47 Å
Te ×12 at 0.3195 0.3195 0.0250; neighbours 1 Cu at 2.69 Å, 2 Te at 2.91–3.22 Å, 4 Ba at 3.55–3.59 Å
Te ×6 at 0.4679 0.4679 0.2500; neighbours 2 Te at 2.91 Å, 4 Ba at 3.55–3.62 Å
Volume 770.0 Å³ per formula unit, formation energy -28.81 eV per formula unit

* * *

# Crystal structures (±5 kJ/mol per atom)

Mg6LaW
Space group Amm2 (No. 38), 16 atoms in the conventional cell
Cell: a = 5.033 Å, b = 6.328 Å, c = 11.392 Å
La ×2 at 0.0000 0.5000 0.3038; neighbours 2 W at 2.88 Å, 14 Mg at 3.05–4.30 Å, 2 La at 5.03 Å
Mg ×4 at 0.0000 0.2590 0.0719; neighbours 8 Mg at 2.99–3.42 Å, 2 La at 3.05–3.47 Å, 2 W at 3.20 Å
Mg ×2 at 0.0000 0.0000 0.3349; neighbours 10 Mg at 3.10–3.42 Å, 2 La at 3.18 Å
Mg ×4 at 0.5000 0.7563 0.4303; neighbours 8 Mg at 2.99–3.29 Å, 2 W at 3.25 Å, 2 La at 3.32 Å
Mg ×2 at 0.5000 0.0000 0.1751; neighbours 10 Mg at 3.11–3.29 Å, 2 W at 3.16 Å, 4 La at 4.30 Å
W ×2 at 0.5000 0.5000 0.1817; neighbours 2 La at 2.88 Å, 10 Mg at 3.16–3.26 Å
Volume 181.4 Å³ per formula unit, formation energy 274 kJ/mol

---

Ce3AlTiS7
Space group P6_3 (No. 173), 24 atoms in the conventional cell
Cell: a = 10.102 Å, c = 5.898 Å
Ce ×6 at 0.1383 0.3750 0.2451; neighbours 8 S at 2.83–3.40 Å
Ti ×2 at 0.0000 0.0000 0.0295; neighbours 6 S at 2.54 Å
Al ×2 at 0.3333 0.6667 0.6649; neighbours 4 S at 2.19–2.24 Å
S ×6 at 0.0874 0.2346 0.7811; neighbours 2 Ti at 2.54 Å, 4 Ce at 2.90–3.40 Å
S ×6 at 0.4165 0.5166 0.5188; neighbours 1 Al at 2.24 Å, 3 Ce at 2.83–2.96 Å
S ×2 at 0.3333 0.6667 0.0366; neighbours 1 Al at 2.19 Å, 3 Ce at 2.88 Å
Volume 260.6 Å³ per formula unit, formation energy -2418 kJ/mol

---

Ca2La5Sb5O14
Space group P1 (No. 1), 26 atoms in the conventional cell
Cell: a = 6.865 Å, b = 7.253 Å, c = 10.147 Å, α = 106.54 °, β = 103.30 °, γ = 96.00 °
Ca ×1 at 0.1047 0.9671 0.1105; neighbours 4 O at 2.30–2.48 Å, 1 Sb at 2.91 Å
Ca ×1 at 0.9189 0.7493 0.4381; neighbours 7 O at 2.35–2.54 Å
La ×1 at 0.2184 0.6311 0.7514; neighbours 5 O at 2.22–2.72 Å, 1 Sb at 3.18 Å
La ×1 at 0.5226 0.2752 0.0445; neighbours 6 O at 2.30–2.58 Å, 1 Sb at 3.25 Å
La ×1 at 0.4129 0.0973 0.6146; neighbours 6 O at 2.27–2.90 Å, 1 Sb at 3.04 Å
La ×1 at 0.8904 0.2165 0.4090; neighbours 9 O at 2.54–2.76 Å
La ×1 at 0.4487 0.4495 0.4193; neighbours 6 O at 2.30–2.72 Å
Sb ×1 at 0.6175 0.7959 0.0484; neighbours 3 O at 1.95–1.97 Å
Sb ×1 at 0.7665 0.6689 0.7683; neighbours 1 O at 2.08 Å, 1 La at 3.18 Å
Sb ×1 at 0.0142 0.4159 0.1527; neighbours 3 O at 1.94–1.99 Å, 1 La at 3.25 Å
Sb ×1 at 0.9084 0.0762 0.7866; neighbours 2 O at 1.94–1.99 Å
Sb ×1 at 0.3904 0.8433 0.3135; neighbours 3 O at 2.05–2.23 Å, 1 Ca at 2.91 Å, 1 La at 3.04 Å
O ×1 at 0.2013 0.8654 0.6506; neighbours 2 La at 2.22–2.27 Å, 1 Ca at 2.41 Å
O ×1 at 0.6760 0.4500 0.2812; neighbours 3 La at 2.30–2.76 Å, 1 Ca at 2.47 Å
O ×1 at 0.4325 0.5438 0.9648; neighbours 1 Sb at 1.95 Å, 2 La at 2.40–2.60 Å
O ×1 at 0.2499 0.2865 0.1547; neighbours 1 Sb at 1.95 Å, 1 Ca at 2.30 Å, 2 La at 2.39–2.58 Å
O ×1 at 0.6672 0.1786 0.8360; neighbours 1 Sb at 1.99 Å, 2 La at 2.38–2.49 Å
O ×1 at 0.6811 0.8597 0.2555; neighbours 2 Sb at 1.95–2.21 Å, 1 Ca at 2.54 Å, 1 La at 2.66 Å
O ×1 at 0.8412 0.5356 0.5809; neighbours 1 Sb at 2.08 Å, 1 Ca at 2.50 Å, 3 La at 2.58–2.72 Å
O ×1 at 0.1193 0.9667 0.3568; neighbours 1 Sb at 2.23 Å, 2 Ca at 2.42–2.48 Å, 2 La at 2.54–2.75 Å
O ×1 at 0.3874 0.9281 0.9999; neighbours 1 Sb at 1.97 Å, 1 Ca at 2.46 Å, 2 La at 2.46–2.72 Å
O ×1 at 0.8564 0.1612 0.1377; neighbours 1 Sb at 1.99 Å, 1 Ca at 2.34 Å, 2 La at 2.58–2.62 Å
O ×1 at 0.2497 0.3553 0.5861; neighbours 4 La at 2.28–2.60 Å
O ×1 at 0.1014 0.5020 0.3594; neighbours 1 Sb at 1.94 Å, 1 Ca at 2.35 Å, 2 La at 2.42–2.63 Å
O ×1 at 0.8152 0.0439 0.5844; neighbours 1 Sb at 1.94 Å, 1 Ca at 2.51 Å, 2 La at 2.56–2.90 Å
O ×1 at 0.5076 0.1373 0.3951; neighbours 1 Sb at 2.05 Å, 3 La at 2.30–2.59 Å
Volume 463.4 Å³ per formula unit, formation energy -6394 kJ/mol